Relaxed crystal structures (computed, from a machine-learned potential, ±5 kJ/mol per atom)

Cr2Ir2C
Space group R-3m (No. 166), 15 atoms in the conventional cell
Cell: a = 2.732 Å, c = 26.345 Å
Cr ×6 at 0.3333 0.6667 0.0443
Ir ×6 at 0.6667 0.3333 0.2106
C ×3 at 0.0000 0.0000 0.0000
Volume 56.7 Å³ per formula unit, formation energy -63 kJ/mol
Same arrangement of atoms: Cr2Rh2C

---

Sr2CdCuS2O2
Space group I-4m2 (No. 119), 16 atoms in the conventional cell
Cell: a = 3.903 Å, c = 19.069 Å
Sr ×4 at 0.5000 0.5000 0.0874
Cd ×2 at 0.5000 0.0000 0.2500
Cu ×2 at 0.0000 0.0000 0.0000
S ×4 at 0.5000 0.5000 0.3363
O ×4 at 0.5000 0.0000 0.4988
Volume 145.3 Å³ per formula unit, formation energy -1418 kJ/mol

* * *

Relaxed crystal structure (±0.7 kcal/mol per atom)

### CrIrO6
Space group P2_1 (No. 4), 16 atoms in the conventional cell
Cell: a = 4.737 Å, b = 5.028 Å, c = 7.090 Å, β = 90.14 °
Cr ×2 at 0.7427 0.5197 0.7200; neighbours 6 O at 1.69–2.05 Å
Ir ×2 at 0.7662 0.5096 0.2329; neighbours 6 O at 1.81–1.98 Å
O ×2 at 0.6219 0.5266 0.9971; neighbours 1 Ir at 1.81 Å, 1 Cr at 2.05 Å
O ×2 at 0.5681 0.8083 0.6869; neighbours 1 Cr at 1.69 Å, 1 Ir at 1.96 Å
O ×2 at 0.5721 0.8191 0.3058; neighbours 1 Cr at 1.81 Å, 1 Ir at 1.88 Å
O ×2 at 0.1204 0.9710 0.4993; neighbours 1 Cr at 1.70 Å, 1 Ir at 1.98 Å
O ×2 at 0.1001 0.6756 0.1829; neighbours 1 Ir at 1.82 Å, 1 Cr at 2.00 Å
O ×2 at 0.0604 0.6701 0.8168; neighbours 1 Cr at 1.82 Å, 1 Ir at 1.93 Å
Volume 84.4 Å³ per formula unit, formation energy -152 kcal/mol